## Crystal structures (calculated, machine-learned potential, ±0.7 kcal/mol per atom)

### Na6Ca3HfSi2S4O24
Space group P1 (No. 1), 120 atoms in the conventional cell
Cell: a = 9.026 Å, b = 9.042 Å, c = 22.108 Å, α = 89.77 °, β = 89.27 °, γ = 61.03 °
Na: neighbours 5 to 8 O at 2.21–3.03 Å
Ca: neighbours 6 to 9 O at 2.19–3.14 Å
Hf: neighbours 6 to 7 O at 1.95–2.84 Å
Si: neighbours 4 O at 1.58–1.69 Å
S: neighbours 4 O at 1.45–1.52 Å
O: neighbours 0 to 1 S at 1.45–1.52 Å, 0 to 2 Ca at 2.19–3.14 Å, 0 to 3 Na at 2.21–3.03 Å, 0 to 1 Hf at 1.95–2.84 Å, 0 to 1 Si at 1.58–1.69 Å
Volume 526.1 Å³ per formula unit, formation energy -2323 kcal/mol

---

### Na4CaHfSi2SO12
Space group P1 (No. 1), 42 atoms in the conventional cell
Cell: a = 9.013 Å, b = 9.106 Å, c = 9.132 Å, α = 60.29 °, β = 60.51 °, γ = 89.93 °
Na ×1 at 0.1796 0.7526 0.1880
Na ×1 at 0.2358 0.0826 0.4991
Na ×1 at 0.3128 0.3941 0.8201
Na ×1 at 0.7637 0.8796 0.4991
Na ×1 at 0.8212 0.6251 0.1163
Na ×1 at 0.6470 0.2558 0.9103
Na ×1 at 0.5233 0.5379 0.9950
Na ×1 at 0.9956 0.0318 0.0050
Ca ×1 at 0.9596 0.6594 0.7051
Ca ×1 at 0.4538 0.1281 0.6976
Hf ×1 at 0.0395 0.3388 0.2897
Hf ×1 at 0.5546 0.8472 0.3035
Si ×1 at 0.2549 0.7322 0.8077
Si ×1 at 0.2315 0.0441 0.2031
Si ×1 at 0.7475 0.5467 0.5032
Si ×1 at 0.7055 0.2302 0.2349
S ×1 at 0.2749 0.4728 0.4542
S ×1 at 0.7770 0.9772 0.7963
O ×1 at 0.0971 0.7989 0.7875
O ×1 at 0.1429 0.5549 0.5248
O ×1 at 0.0480 0.8927 0.4025
O ×1 at 0.5752 0.3912 0.6117
O ×1 at 0.6391 0.0605 0.8076
O ×1 at 0.5030 0.1660 0.4175
O ×1 at 0.8364 0.2140 0.3210
O ×1 at 0.9292 0.5064 0.3647
O ×1 at 0.9536 0.1134 0.6098
O ×1 at 0.4582 0.6035 0.3259
O ×1 at 0.4022 0.9784 0.2135
O ×1 at 0.4012 0.7387 0.5979
O ×1 at 0.7678 0.4263 0.0374
O ×1 at 0.7455 0.5624 0.6730
O ×1 at 0.7465 0.8209 0.7941
O ×1 at 0.2476 0.3050 0.6280
O ×1 at 0.2444 0.0802 0.0052
O ×1 at 0.3549 0.8238 0.8589
O ×1 at 0.1649 0.5166 0.9939
O ×1 at 0.2591 0.4424 0.3159
O ×1 at 0.2437 0.2284 0.1958
O ×1 at 0.7539 0.7394 0.3283
O ×1 at 0.7789 0.9197 0.9785
O ×1 at 0.7288 0.0803 0.1783
Volume 268.3 Å³ per formula unit, formation energy -1323 kcal/mol

---

### Na10Ca6Hf2Si3S9O48
Space group P1 (No. 1), 234 atoms in the conventional cell
Cell: a = 9.137 Å, b = 15.611 Å, c = 22.493 Å, α = 90.56 °, β = 90.19 °, γ = 90.40 °
Na: neighbours 5 to 9 O at 2.21–3.04 Å
Ca: neighbours 6 to 8 O at 2.17–3.15 Å
Hf: neighbours 6 O at 1.91–2.29 Å
Si: neighbours 4 O at 1.59–1.70 Å
S: neighbours 4 O at 1.44–1.52 Å
O: neighbours 0 to 1 Si at 1.59–1.70 Å, 0 to 4 Na at 2.21–3.04 Å, 0 to 2 Ca at 2.17–3.15 Å, 0 to 1 S at 1.44–1.52 Å, 0 to 1 Hf at 1.91–2.29 Å
Volume 1069.4 Å³ per formula unit, formation energy -4442 kcal/mol

---

### Na14Ca6Hf2Si5S7O48
Space group P1 (No. 1), 246 atoms in the conventional cell
Cell: a = 9.074 Å, b = 15.827 Å, c = 22.389 Å, α = 90.16 °, β = 90.57 °, γ = 90.15 °
Na: neighbours 5 to 8 O at 2.17–3.05 Å
Ca: neighbours 6 to 9 O at 2.15–3.06 Å
Hf: neighbours 6 O at 1.91–2.31 Å
Si: neighbours 4 O at 1.60–1.72 Å
S: neighbours 4 O at 1.44–1.52 Å
O: neighbours 0 to 1 S at 1.44–1.52 Å, 0 to 2 Ca at 2.15–3.06 Å, 0 to 4 Na at 2.17–3.05 Å, 0 to 1 Si at 1.60–1.72 Å, 0 to 1 Hf at 1.91–2.31 Å
Volume 1071.7 Å³ per formula unit, formation energy -4830 kcal/mol

---

### Na14Ca4Hf4Si7S5O48
Space group P1 (No. 1), 246 atoms in the conventional cell
Cell: a = 9.162 Å, b = 15.734 Å, c = 22.061 Å, α = 90.30 °, β = 90.18 °, γ = 90.62 °
Na: neighbours 5 to 9 O at 2.17–3.05 Å
Ca: neighbours 6 to 8 O at 2.13–3.14 Å
Hf: neighbours 6 O at 1.90–2.36 Å
Si: neighbours 4 O at 1.58–1.70 Å
S: neighbours 4 O at 1.44–1.50 Å
O: neighbours 0 to 1 Si at 1.58–1.70 Å, 0 to 4 Na at 2.17–3.05 Å, 0 to 2 Ca at 2.13–3.14 Å, 0 to 1 S at 1.44–1.50 Å, 0 to 1 Hf at 1.90–2.36 Å
Volume 1060.0 Å³ per formula unit, formation energy -5141 kcal/mol

---

### Na2Ca2Hf6Si3S9O48
Space group P1 (No. 1), 210 atoms in the conventional cell
Cell: a = 8.845 Å, b = 15.310 Å, c = 23.129 Å, α = 90.02 °, β = 90.02 °, γ = 90.10 °
Na: neighbours 5 to 6 O at 2.23–2.81 Å
Ca: neighbours 6 O at 2.12–2.47 Å
Hf: neighbours 6 O at 1.87–2.24 Å
Si: neighbours 4 O at 1.56–1.67 Å
S: neighbours 4 O at 1.43–1.51 Å
O: neighbours 0 to 1 Si at 1.56–1.67 Å, 0 to 1 Ca at 2.12–2.47 Å, 0 to 1 Na at 2.23–2.81 Å, 0 to 1 Hf at 1.87–2.24 Å, 0 to 1 S at 1.43–1.51 Å
Volume 1044.0 Å³ per formula unit, formation energy -4068 kcal/mol

* * *

## Crystal structures (±0.03 eV/atom)

Na8CaHf3Si5SO24
Space group P1 (No. 1), 126 atoms in the conventional cell
Cell: a = 9.136 Å, b = 9.147 Å, c = 22.141 Å, α = 90.36 °, β = 90.30 °, γ = 119.89 °
Na: neighbours 5 to 8 O at 2.19–3.04 Å
Ca: neighbours 6 to 7 O at 2.17–2.87 Å
Hf: neighbours 6 O at 1.93–2.40 Å
Si: neighbours 4 O at 1.58–1.67 Å
S: neighbours 4 O at 1.45–1.49 Å
O: neighbours 0 to 1 S at 1.45–1.49 Å, 0 to 1 Ca at 2.17–2.87 Å, 0 to 4 Na at 2.19–3.04 Å, 0 to 1 Si at 1.58–1.67 Å, 0 to 1 Hf at 1.93–2.40 Å
Volume 534.7 Å³ per formula unit, formation energy -2.925 eV/atom

Na6Ca2Hf2Si3S3O24
Space group P1 (No. 1), 120 atoms in the conventional cell
Cell: a = 8.999 Å, b = 9.066 Å, c = 22.707 Å, α = 90.40 °, β = 91.82 °, γ = 119.47 °
Na: neighbours 4 to 8 O at 2.19–3.04 Å
Ca: neighbours 6 to 7 O at 2.16–2.96 Å
Hf: neighbours 6 to 7 O at 1.95–2.47 Å
Si: neighbours 4 O at 1.58–1.71 Å
S: neighbours 4 O at 1.44–1.51 Å
O: neighbours 0 to 1 Si at 1.58–1.71 Å, 0 to 3 Na at 2.19–3.04 Å, 0 to 1 Ca at 2.16–2.96 Å, 0 to 1 S at 1.44–1.51 Å, 0 to 1 Hf at 1.95–2.47 Å
Volume 537.2 Å³ per formula unit, formation energy -2.644 eV/atom

SrCaHfNbO6
Space group F-43m (No. 216), 40 atoms in the conventional cell
Cell: a = 8.091 Å
Sr ×4; neighbours 12 O at 2.86 Å
Ca ×4; neighbours 12 O at 2.86 Å
Hf ×4; neighbours 6 O at 2.05 Å
Nb ×4; neighbours 6 O at 2.00 Å
O ×24; neighbours 1 Nb at 2.00 Å, 1 Hf at 2.05 Å, 2 Ca at 2.86 Å, 2 Sr at 2.86 Å
Volume 132.4 Å³ per formula unit, formation energy -3.280 eV/atom